# Relaxed crystal structure (calculated, ±0.05 eV per atom)

### Ce2Co5Cu5
Space group Pmmm (No. 47), 12 atoms in the conventional cell
Cell: a = 4.085 Å, b = 4.938 Å, c = 8.523 Å
Ce ×1 at 0.5000 0.5000 0.5000
Ce ×1 at 0.5000 0.0000 0.0000
Co ×2 at 0.5000 0.5000 0.8459
Co ×2 at 0.5000 0.0000 0.3371
Co ×1 at 0.0000 0.5000 0.0000
Cu ×1 at 0.0000 0.0000 0.5000
Cu ×4 at 0.0000 0.7503 0.7511
Volume 171.9 Å³ per formula unit, formation energy -0.84 eV per formula unit